Crystal structures (calculated, from a machine-learned potential, ±0.7 kcal/mol per atom)

### K2SmP2S7
Space group C2 (No. 5), 48 atoms in the conventional cell
Cell: a = 22.457 Å, b = 6.667 Å, c = 8.476 Å, β = 101.62 °
K ×4 at 0.5261 0.8732 0.2752; neighbours 8 S at 3.15–3.87 Å
K ×4 at 0.8060 0.4049 0.1361; neighbours 9 S at 3.20–3.58 Å
Sm ×4 at 0.6556 0.3854 0.4513; neighbours 8 S at 2.85–3.16 Å
P ×4 at 0.7016 0.8385 0.2753; neighbours 4 S at 2.03–2.06 Å
P ×4 at 0.5298 0.3759 0.6197; neighbours 3 S at 2.00–2.03 Å, 1 P at 2.19 Å
S ×4 at 0.9744 0.8797 0.7768; neighbours 1 P at 2.00 Å, 1 Sm at 3.16 Å, 2 K at 3.32–3.40 Å
S ×4 at 0.7170 0.7760 0.5178; neighbours 1 P at 2.06 Å, 2 Sm at 2.91–2.95 Å, 1 K at 3.20 Å
S ×4 at 0.8382 0.0906 0.8393; neighbours 1 P at 2.03 Å, 1 Sm at 2.85 Å, 3 K at 3.46–3.87 Å
S ×4 at 0.8547 0.5753 0.7909; neighbours 1 P at 2.03 Å, 1 Sm at 2.89 Å, 2 K at 3.15–3.51 Å
S ×4 at 0.9182 0.1237 0.3834; neighbours 1 P at 2.03 Å, 1 Sm at 2.86 Å, 3 K at 3.22–3.48 Å
S ×4 at 0.7837 0.8860 0.2166; neighbours 1 P at 2.03 Å, 1 Sm at 2.87 Å, 3 K at 3.25–3.58 Å
S ×4 at 0.5814 0.1277 0.6125; neighbours 1 P at 2.03 Å, 1 Sm at 2.92 Å, 3 K at 3.25–3.34 Å
Volume 310.7 Å³ per formula unit, formation energy −331 kcal/mol

### MgNiBiO5
Space group P2_1/c (No. 14), 64 atoms in the conventional cell
Cell: a = 5.176 Å, b = 13.909 Å, c = 9.906 Å, β = 97.11 °
Mg ×4 at 0.0434 0.4435 0.8430; neighbours 7 O at 2.03–2.55 Å
Mg ×4 at 0.5047 0.4218 0.6151; neighbours 6 O at 2.04–2.17 Å
Ni ×4 at 0.5402 0.5644 0.8955; neighbours 6 O at 1.81–1.95 Å
Ni ×4 at 0.9144 0.4207 0.4180; neighbours 5 O at 1.85–2.18 Å
Bi ×4 at 0.4717 0.2352 0.3352; neighbours 6 O at 2.06–2.30 Å
Bi ×4 at 0.0407 0.7146 0.8871; neighbours 8 O at 2.17–2.92 Å
O ×4 at 0.4162 0.6770 0.8186; neighbours 1 Ni at 1.82 Å, 2 Bi at 2.09–2.20 Å
O ×4 at 0.7232 0.0374 0.4968; neighbours 2 Ni at 1.87–1.92 Å, 2 Mg at 2.28–2.40 Å, 1 Bi at 2.92 Å
O ×4 at 0.7796 0.9921 0.0322; neighbours 2 Ni at 1.85–1.88 Å, 2 Mg at 2.10–2.17 Å
O ×4 at 0.7559 0.1524 0.2644; neighbours 2 Bi at 2.06–2.68 Å, 2 Mg at 2.08–2.11 Å
O ×4 at 0.7706 0.8299 0.8230; neighbours 2 Mg at 2.06–2.55 Å, 2 Bi at 2.09–2.17 Å
O ×4 at 0.0951 0.3227 0.3332; neighbours 1 Ni at 1.91 Å, 2 Bi at 2.27–2.30 Å
O ×4 at 0.3310 0.5065 0.7451; neighbours 2 Ni at 1.91–2.18 Å, 2 Mg at 2.04–2.07 Å
O ×4 at 0.7163 0.8537 0.5384; neighbours 1 Ni at 1.95 Å, 1 Mg at 2.03 Å, 2 Bi at 2.08–2.57 Å
O ×4 at 0.8366 0.9305 0.3156; neighbours 1 Ni at 1.81 Å, 1 Mg at 2.05 Å, 1 Bi at 2.35 Å
O ×4 at 0.3426 0.6657 0.5297; neighbours 1 Ni at 1.91 Å, 2 Bi at 2.07–2.58 Å, 1 Mg at 2.11 Å
Volume 88.5 Å³ per formula unit, formation energy −236 kcal/mol

### BaCaMnSnO6
Space group F-43m (No. 216), 40 atoms in the conventional cell
Cell: a = 7.860 Å
Ba ×4 at 0.7500 0.7500 0.7500; neighbours 12 O at 2.78 Å
Ca ×4 at 0.7500 0.7500 0.2500; neighbours 12 O at 2.78 Å
Mn ×4 at 0.5000 0.0000 0.0000; neighbours 6 O at 1.90 Å
Sn ×4 at 0.0000 0.0000 0.0000; neighbours 6 O at 2.03 Å
O ×24 at 0.7418 0.0000 0.0000; neighbours 1 Mn at 1.90 Å, 1 Sn at 2.03 Å, 2 Ba at 2.78 Å, 2 Ca at 2.78 Å
Volume 121.4 Å³ per formula unit, formation energy −568 kcal/mol

### SmEuFeHfO6
Space group F-43m (No. 216), 40 atoms in the conventional cell
Cell: a = 7.965 Å
Sm ×4 at 0.0000 0.0000 0.0000; neighbours 12 O at 2.82 Å
Eu ×4 at 0.5000 0.5000 0.5000; neighbours 12 O at 2.82 Å
Hf ×4 at 0.2500 0.7500 0.7500; neighbours 6 O at 2.02 Å
Fe ×4 at 0.2500 0.7500 0.2500; neighbours 6 O at 1.96 Å
O ×24 at 0.2500 0.7500 0.0042; neighbours 1 Fe at 1.96 Å, 1 Hf at 2.02 Å, 2 Sm at 2.82 Å, 2 Eu at 2.82 Å
Volume 126.3 Å³ per formula unit, formation energy −710 kcal/mol

### MgTi2O4
Space group Pnma (No. 62), 28 atoms in the conventional cell
Cell: a = 9.281 Å, b = 2.850 Å, c = 10.381 Å
Mg ×4 at 0.2409 0.2500 0.6570; neighbours 7 O at 2.17–2.22 Å
Ti ×4 at 0.4343 0.2500 0.8812; neighbours 6 O at 1.92–2.13 Å, 2 Ti at 2.85 Å
Ti ×4 at 0.4138 0.2500 0.4041; neighbours 6 O at 1.99–2.12 Å, 2 Ti at 2.85 Å
O ×4 at 0.2092 0.2500 0.3142; neighbours 3 Ti at 2.07–2.12 Å, 2 Mg at 2.22 Å
O ×4 at 0.1266 0.2500 0.0436; neighbours 3 Ti at 2.05–2.07 Å, 2 Mg at 2.22 Å
O ×4 at 0.0423 0.2500 0.7763; neighbours 3 Ti at 1.92–1.99 Å, 1 Mg at 2.22 Å
O ×4 at 0.4043 0.2500 0.0674; neighbours 3 Ti at 1.95–2.13 Å, 2 Mg at 2.17 Å
Volume 68.7 Å³ per formula unit, formation energy −489 kcal/mol

### Cd2SiO2
Space group P1 (No. 1), 20 atoms in the conventional cell
Cell: a = 6.899 Å, b = 6.906 Å, c = 8.632 Å, α = 103.86 °, β = 103.76 °, γ = 92.80 °
Cd ×1 at 0.4523 0.6526 0.3304; neighbours 1 O at 2.25 Å, 1 Cd at 2.81 Å
Cd ×1 at 0.8718 0.7281 0.4537; neighbours 2 O at 2.27–2.45 Å, 1 Cd at 2.81 Å
Cd ×1 at 0.4407 0.4861 0.7427; neighbours 2 O at 2.19–2.26 Å, 1 Cd at 2.58 Å
Cd ×1 at 0.7345 0.1871 0.2409; neighbours 2 O at 2.19–2.25 Å, 1 Cd at 2.58 Å
Cd ×1 at 0.2947 0.1481 0.5311; neighbours 3 O at 2.26–2.47 Å, 1 Cd at 2.58 Å
Cd ×1 at 0.3969 0.0485 0.0267; neighbours 3 O at 2.26–2.45 Å, 1 Cd at 2.58 Å
Cd ×1 at 0.9015 0.2036 0.8297; neighbours 1 O at 2.25 Å, 1 Cd at 2.81 Å
Cd ×1 at 0.9808 0.6230 0.9551; neighbours 2 O at 2.27–2.44 Å, 1 Cd at 2.81 Å
Si ×1 at 0.0848 0.9366 0.1990; neighbours 3 O at 1.63–1.74 Å
Si ×1 at 0.1179 0.4006 0.1882; neighbours 2 O at 1.60–1.68 Å
Si ×1 at 0.1856 0.8320 0.6970; neighbours 3 O at 1.64–1.74 Å
Si ×1 at 0.6514 0.8679 0.6881; neighbours 2 O at 1.61–1.68 Å
O ×1 at 0.9699 0.0064 0.3472; neighbours 1 Si at 1.65 Å, 3 Cd at 2.25–2.45 Å
O ×1 at 0.1035 0.1495 0.1263; neighbours 2 Si at 1.68–1.74 Å, 1 Cd at 2.45 Å
O ×1 at 0.1820 0.0676 0.7901; neighbours 1 Si at 1.64 Å, 2 Cd at 2.25 Å
O ×1 at 0.3192 0.9345 0.2949; neighbours 1 Si at 1.63 Å, 2 Cd at 2.25 Å
O ×1 at 0.7027 0.7058 0.7934; neighbours 1 Si at 1.61 Å, 2 Cd at 2.19–2.27 Å
O ×1 at 0.9539 0.4500 0.2922; neighbours 1 Si at 1.60 Å, 2 Cd at 2.19–2.27 Å
O ×1 at 0.2557 0.7208 0.8473; neighbours 1 Si at 1.65 Å, 3 Cd at 2.26–2.44 Å
O ×1 at 0.4002 0.8511 0.6262; neighbours 2 Si at 1.68–1.74 Å, 1 Cd at 2.47 Å
Volume 96.3 Å³ per formula unit, formation energy −140 kcal/mol

### Li4Bi2C4SO16
Space group P1 (No. 1), 54 atoms in the conventional cell
Cell: a = 9.200 Å, b = 9.239 Å, c = 9.446 Å, α = 62.89 °, β = 63.97 °, γ = 63.55 °
Li ×1 at 0.8763 0.4552 0.9469; neighbours 4 O at 1.90–2.07 Å
Li ×1 at 0.4466 0.9319 0.8961; neighbours 4 O at 1.92–2.10 Å
Li ×1 at 0.9423 0.4855 0.1555; neighbours 5 O at 1.96–2.16 Å
Li ×1 at 0.0721 0.9069 0.5032; neighbours 4 O at 1.93–2.30 Å
Li ×1 at 0.7950 0.1079 0.0460; neighbours 5 O at 1.97–2.09 Å
Li ×1 at 0.0228 0.8037 0.1135; neighbours 5 O at 1.92–2.08 Å
Li ×1 at 0.4766 0.1332 0.9758; neighbours 5 O at 1.97–2.21 Å
Li ×1 at 0.0951 0.0265 0.8118; neighbours 6 O at 1.96–2.32 Å
Bi ×1 at 0.0034 0.4612 0.5179; neighbours 7 O at 2.25–2.76 Å
Bi ×1 at 0.4878 0.0131 0.4548; neighbours 8 O at 2.22–2.79 Å
Bi ×1 at 0.4967 0.4993 0.5167; neighbours 8 O at 2.33–2.85 Å
Bi ×1 at 0.4417 0.5127 0.0152; neighbours 8 O at 2.23–2.85 Å
C ×1 at 0.7198 0.7754 0.3011; neighbours 3 O at 1.25–1.30 Å
C ×1 at 0.6992 0.7010 0.7109; neighbours 3 O at 1.26–1.30 Å
C ×1 at 0.7660 0.2932 0.7466; neighbours 3 O at 1.25–1.30 Å
C ×1 at 0.2786 0.7375 0.7714; neighbours 3 O at 1.25–1.32 Å
C ×1 at 0.2630 0.6834 0.3023; neighbours 3 O at 1.26–1.31 Å
C ×1 at 0.6769 0.3172 0.2652; neighbours 3 O at 1.27–1.31 Å
C ×1 at 0.3105 0.2463 0.7023; neighbours 3 O at 1.27–1.31 Å
C ×1 at 0.2505 0.2749 0.2724; neighbours 3 O at 1.28–1.29 Å
S ×1 at 0.8278 0.8477 0.8828; neighbours 4 O at 1.46–1.48 Å
S ×1 at 0.1009 0.1085 0.1140; neighbours 4 O at 1.45–1.49 Å
O ×1 at 0.8799 0.9002 0.7018; neighbours 1 S at 1.46 Å, 1 Li at 1.93 Å
O ×1 at 0.9050 0.9165 0.9372; neighbours 1 S at 1.48 Å, 3 Li at 2.01–2.09 Å
O ×1 at 0.8838 0.6592 0.9537; neighbours 1 S at 1.48 Å, 2 Li at 1.95 Å
O ×1 at 0.6411 0.9138 0.9481; neighbours 1 S at 1.48 Å, 2 Li at 1.97 Å
O ×1 at 0.7136 0.9343 0.2525; neighbours 1 C at 1.30 Å, 1 Li at 1.97 Å, 1 Bi at 2.22 Å
O ×1 at 0.7160 0.8071 0.5664; neighbours 1 C at 1.26 Å, 1 Bi at 2.39 Å
O ×1 at 0.8554 0.6632 0.2634; neighbours 1 C at 1.25 Å, 2 Li at 2.00–2.06 Å, 1 Bi at 2.76 Å
O ×1 at 0.5597 0.7274 0.8306; neighbours 1 C at 1.30 Å, 1 Li at 1.95 Å, 1 Bi at 2.29 Å
O ×1 at 0.8185 0.5597 0.7436; neighbours 1 C at 1.29 Å, 1 Li at 1.91 Å, 1 Bi at 2.34 Å
O ×1 at 0.5764 0.7458 0.3980; neighbours 1 C at 1.30 Å, 2 Bi at 2.33–2.47 Å
O ×1 at 0.9244 0.2447 0.7407; neighbours 1 C at 1.30 Å, 1 Li at 1.96 Å, 1 Bi at 2.25 Å
O ×1 at 0.2262 0.8683 0.6612; neighbours 1 C at 1.25 Å, 2 Li at 2.10–2.30 Å, 1 Bi at 2.79 Å
O ×1 at 0.7324 0.4041 0.2909; neighbours 1 C at 1.27 Å, 1 Li at 2.04 Å, 1 Bi at 2.44 Å
O ×1 at 0.4088 0.6140 0.2064; neighbours 1 C at 1.31 Å, 1 Bi at 2.24 Å
O ×1 at 0.7341 0.3976 0.6067; neighbours 1 C at 1.30 Å, 2 Bi at 2.33–2.49 Å
O ×1 at 0.2378 0.7404 0.9223; neighbours 1 C at 1.32 Å, 2 Li at 2.08–2.32 Å, 1 Bi at 2.23 Å
O ×1 at 0.7090 0.3184 0.1186; neighbours 1 C at 1.28 Å, 2 Li at 2.06 Å, 1 Bi at 2.61 Å
O ×1 at 0.2672 0.7219 0.4139; neighbours 1 C at 1.28 Å, 1 Li at 2.03 Å, 1 Bi at 2.40 Å
O ×1 at 0.3828 0.5933 0.7481; neighbours 1 C at 1.30 Å, 2 Bi at 2.35–2.52 Å
O ×1 at 0.6551 0.2506 0.8801; neighbours 1 C at 1.25 Å, 2 Li at 2.02–2.06 Å, 1 Bi at 2.78 Å
O ×1 at 0.5742 0.2361 0.3930; neighbours 1 C at 1.31 Å, 2 Bi at 2.27–2.85 Å
O ×1 at 0.1250 0.7001 0.2898; neighbours 1 C at 1.26 Å, 1 Li at 1.92 Å, 1 Bi at 2.55 Å
O ×1 at 0.4161 0.2586 0.7466; neighbours 1 C at 1.28 Å, 1 Li at 2.13 Å, 1 Bi at 2.42 Å
O ×1 at 0.1830 0.4229 0.1822; neighbours 1 C at 1.28 Å, 1 Li at 2.13 Å, 1 Bi at 2.47 Å
O ×1 at 0.4003 0.1832 0.2097; neighbours 1 C at 1.29 Å, 1 Li at 2.21 Å, 2 Bi at 2.38–2.85 Å
O ×1 at 0.2193 0.3887 0.6177; neighbours 1 C at 1.31 Å, 2 Bi at 2.27–2.79 Å
O ×1 at 0.3028 0.1013 0.7301; neighbours 1 C at 1.27 Å, 2 Li at 2.03–2.10 Å, 1 Bi at 2.67 Å
O ×1 at 0.1791 0.2207 0.4299; neighbours 1 C at 1.29 Å, 2 Bi at 2.36–2.67 Å
O ×1 at 0.2871 0.0290 0.0692; neighbours 1 S at 1.48 Å, 2 Li at 1.92–2.03 Å
O ×1 at 0.0613 0.2955 0.0317; neighbours 1 S at 1.48 Å, 2 Li at 1.90–2.16 Å
O ×1 at 0.0287 0.0699 0.2936; neighbours 1 S at 1.45 Å, 1 Li at 1.95 Å
O ×1 at 0.0298 0.0415 0.0502; neighbours 1 S at 1.49 Å, 3 Li at 1.98–2.12 Å
Volume 305.6 Å³ per formula unit, formation energy −1076 kcal/mol

### MgV5Mo5O25
Space group P1 (No. 1), 36 atoms in the conventional cell
Cell: a = 5.454 Å, b = 6.415 Å, c = 13.519 Å, α = 101.38 °, β = 91.45 °, γ = 103.98 °
Mg ×1 at 0.7455 0.5845 0.8401; neighbours 5 O at 2.00–2.20 Å
V ×1 at 0.8009 0.4196 0.0253; neighbours 6 O at 1.85–2.20 Å
V ×1 at 0.3755 0.6018 0.2166; neighbours 6 O at 1.62–2.40 Å
V ×1 at 0.2154 0.4143 0.4069; neighbours 6 O at 1.61–2.38 Å
V ×1 at 0.8093 0.6138 0.6057; neighbours 6 O at 1.66–2.34 Å
V ×1 at 0.4170 0.8232 0.7953; neighbours 6 O at 1.66–2.50 Å
Mo ×1 at 0.0033 0.0060 0.0026; neighbours 6 O at 1.69–2.35 Å
Mo ×1 at 0.5938 0.1950 0.2055; neighbours 6 O at 1.70–2.28 Å
Mo ×1 at 0.0007 0.8210 0.4183; neighbours 6 O at 1.70–2.27 Å
Mo ×1 at 0.6021 0.0277 0.6143; neighbours 6 O at 1.69–2.47 Å
Mo ×1 at 0.2233 0.2456 0.8294; neighbours 6 O at 1.72–2.11 Å
O ×1 at 0.8923 0.7144 0.9920; neighbours 1 Mo at 1.80 Å, 1 V at 1.98 Å, 1 Mg at 2.11 Å
O ×1 at 0.7524 0.1233 0.0730; neighbours 2 Mo at 1.90–2.03 Å, 1 V at 2.09 Å
O ×1 at 0.6126 0.4656 0.1410; neighbours 2 V at 1.91–1.93 Å, 1 Mo at 2.07 Å
O ×1 at 0.2421 0.0716 0.0947; neighbours 2 Mo at 1.69–2.28 Å
O ×1 at 0.5015 0.9155 0.2146; neighbours 1 Mo at 1.77 Å, 1 V at 1.97 Å
O ×1 at 0.1275 0.5402 0.1379; neighbours 2 V at 1.62–2.20 Å
O ×1 at 0.3610 0.3316 0.2752; neighbours 1 Mo at 1.88 Å, 2 V at 2.00–2.03 Å
O ×1 at 0.2244 0.6795 0.3458; neighbours 1 Mo at 1.88 Å, 2 V at 1.98–2.02 Å
O ×1 at 0.8555 0.2896 0.2878; neighbours 1 Mo at 1.70 Å, 1 V at 2.38 Å
O ×1 at 0.0910 0.1006 0.4098; neighbours 1 Mo at 1.77 Å, 1 V at 1.97 Å
O ×1 at 0.7321 0.7273 0.3396; neighbours 1 Mo at 1.70 Å, 1 V at 2.40 Å
O ×1 at 0.9858 0.5584 0.4869; neighbours 2 V at 1.91–1.96 Å, 1 Mo at 2.06 Å
O ×1 at 0.8594 0.8920 0.5540; neighbours 2 Mo at 1.94–2.02 Å, 1 V at 2.00 Å
O ×1 at 0.4647 0.4818 0.4839; neighbours 2 V at 1.61–2.34 Å
O ×1 at 0.7051 0.3044 0.6053; neighbours 1 Mo at 1.76 Å, 1 V at 1.93 Å
O ×1 at 0.3641 0.9375 0.5213; neighbours 2 Mo at 1.69–2.27 Å
O ×1 at 0.5470 0.7441 0.6671; neighbours 2 V at 1.91–1.95 Å, 1 Mo at 2.04 Å
O ×1 at 0.4214 0.0780 0.7311; neighbours 2 Mo at 1.90–2.04 Å, 1 V at 1.99 Å
O ×1 at 0.9749 0.6633 0.7165; neighbours 2 V at 1.66–2.50 Å, 1 Mg at 2.18 Å
O ×1 at 0.3346 0.5410 0.8121; neighbours 1 V at 1.82 Å, 1 Mo at 1.91 Å, 1 Mg at 2.20 Å
O ×1 at 0.9575 0.1676 0.7458; neighbours 2 Mo at 1.72–2.47 Å
O ×1 at 0.1885 0.9630 0.8828; neighbours 2 Mo at 1.94–2.05 Å, 1 V at 1.99 Å
O ×1 at 0.0613 0.2962 0.9567; neighbours 1 V at 1.96 Å, 2 Mo at 1.96–2.03 Å
O ×1 at 0.6831 0.8998 0.8702; neighbours 1 V at 1.66 Å, 1 Mg at 2.09 Å, 1 Mo at 2.35 Å
O ×1 at 0.5833 0.3439 0.9095; neighbours 1 V at 1.85 Å, 1 Mg at 2.00 Å, 1 Mo at 2.11 Å
Volume 448.6 Å³ per formula unit, formation energy −1812 kcal/mol


KBaSmMnO6 polymorphs (±1.5 kcal/mol)

1) P4_2/mmc, 138.8 Å³ per formula unit, relative energy 0.0 kcal/mol; a = 5.809 Å, c = 8.223 Å
   K (0.500, 0.500, 0.250): 12 O at 2.91–2.94 Å
   Ba (0.000, 0.000, 0.750): 12 O at 2.88–2.91 Å
   Sm (0.000, 0.500, 0.000): 6 O at 2.24 Å
   Mn (0.000, 0.500, 0.500): 6 O at 1.86 Å
   O (0.000, 0.500, 0.727): 1 Mn at 1.86 Å, 1 Sm at 2.25 Å, 2 K at 2.91 Å, 2 Ba at 2.91 Å
   O (0.267, 0.778, 0.000): 1 Mn at 1.87 Å, 1 Sm at 2.24 Å, 2 Ba at 2.88 Å, 2 K at 2.94 Å
2) F-43m, 138.6 Å³ per formula unit, relative energy 0.0 kcal/mol; a = 8.214 Å
   K (0.750, 0.750, 0.750): 12 O at 2.91 Å
   Ba (0.250, 0.250, 0.250): 12 O at 2.91 Å
   Sm (0.000, 0.500, 0.500): 6 O at 2.24 Å
   Mn (0.500, 0.000, 0.000): 6 O at 1.87 Å
   O (0.000, 0.500, 0.773): 1 Mn at 1.87 Å, 1 Sm at 2.24 Å, 2 Ba at 2.91 Å, 2 K at 2.91 Å